# Relaxed crystal structures (calculated, from a machine-learned potential, ±1.2 kcal/mol per atom)

### Li2Co3Fe3O12
Space group P-1 (No. 2), 20 atoms in the conventional cell
Cell: a = 5.559 Å, b = 5.778 Å, c = 6.550 Å, α = 73.30 °, β = 76.01 °, γ = 86.93 °
Li ×2; neighbours 6 O at 2.03–2.44 Å
Fe ×2; neighbours 6 O at 1.86–1.92 Å
Fe ×1; neighbours 6 O at 1.85–1.90 Å
Co ×2; neighbours 6 O at 1.88–1.90 Å
Co ×1; neighbours 6 O at 1.88 Å
O ×2; neighbours 1 Fe at 1.85 Å, 2 Co at 1.88 Å
O ×2; neighbours 1 Co at 1.89 Å, 2 Fe at 1.89–1.91 Å, 1 Li at 2.03 Å
O ×2; neighbours 1 Fe at 1.86 Å, 2 Co at 1.89 Å, 1 Li at 2.09 Å
O ×2; neighbours 1 Fe at 1.87 Å, 2 Co at 1.88 Å, 1 Li at 2.07 Å
O ×2; neighbours 1 Co at 1.89 Å, 2 Fe at 1.89 Å, 1 Li at 2.03 Å
O ×2; neighbours 1 Co at 1.88 Å, 2 Fe at 1.90–1.92 Å, 2 Li at 2.33–2.44 Å
Volume 195.5 Å³ per formula unit, formation energy -640 kcal/mol

---

### Nd2Fe14B
Space group P2_1/c (No. 14), 68 atoms in the conventional cell
Cell: a = 8.194 Å, b = 9.038 Å, c = 14.713 Å, β = 121.71 °
Nd ×4; neighbours 16 Fe at 2.82–3.35 Å, 1 B at 2.91 Å, 3 Nd at 3.43–4.79 Å
Nd ×4; neighbours 18 Fe at 2.46–4.25 Å, 1 B at 2.95 Å, 3 Nd at 3.43–4.79 Å
Fe ×4; neighbours 11 Fe at 2.37–3.29 Å, 2 Nd at 2.90–3.20 Å
Fe ×4; neighbours 12 Fe at 2.41–3.21 Å, 2 Nd at 3.32–3.35 Å
Fe ×4; neighbours 11 Fe at 2.45–2.94 Å, 2 Nd at 2.96–3.50 Å
Fe ×4; neighbours 1 B at 2.18 Å, 10 Fe at 2.40–3.04 Å, 2 Nd at 2.85–2.96 Å
Fe ×2; neighbours 8 Fe at 2.55–2.65 Å, 4 Nd at 3.04–3.17 Å
Fe ×4; neighbours 2 B at 2.27–2.36 Å, 12 Fe at 2.45–3.17 Å, 2 Nd at 3.07–3.15 Å
Fe ×4; neighbours 6 Fe at 2.26–3.04 Å, 4 Nd at 2.46–3.24 Å
Fe ×4; neighbours 10 Fe at 2.40–3.00 Å, 2 Nd at 2.99–3.15 Å
Fe ×4; neighbours 10 Fe at 2.40–2.87 Å, 2 Nd at 3.16–3.22 Å
Fe ×4; neighbours 1 B at 2.15 Å, 10 Fe at 2.38–3.04 Å, 2 Nd at 2.73–2.82 Å
Fe ×4; neighbours 10 Fe at 2.26–3.03 Å, 4 Nd at 3.31–4.25 Å
Fe ×4; neighbours 2 B at 2.24–2.27 Å, 12 Fe at 2.37–3.29 Å, 2 Nd at 2.92–2.97 Å
Fe ×4; neighbours 11 Fe at 2.40–3.06 Å, 2 Nd at 2.92–3.29 Å
Fe ×4; neighbours 10 Fe at 2.29–3.23 Å, 2 Nd at 3.22–3.38 Å
Fe ×2; neighbours 8 Fe at 2.47–2.88 Å, 4 Nd at 3.04–3.12 Å
B ×4; neighbours 1 B at 1.74 Å, 6 Fe at 2.15–2.36 Å, 2 Nd at 2.91–2.95 Å
Volume 231.8 Å³ per formula unit, formation energy 62 kcal/mol

---

### Li9Cu3P8O29
Space group P-3c1 (No. 165), 98 atoms in the conventional cell
Cell: a = 9.566 Å, c = 13.511 Å
Li ×2; neighbours 6 O at 2.35 Å
Li ×12; neighbours 4 O at 1.92–2.02 Å
Li ×4; neighbours 4 O at 1.83–2.08 Å
Cu ×6; neighbours 6 O at 1.95–1.97 Å
P ×12; neighbours 4 O at 1.51–1.58 Å
P ×4; neighbours 4 O at 1.50–1.54 Å
O ×6; neighbours 2 P at 1.58 Å
O ×12; neighbours 1 P at 1.51 Å, 3 Li at 1.94–2.35 Å
O ×12; neighbours 1 P at 1.52 Å, 1 Li at 1.92 Å, 1 Cu at 1.95 Å
O ×12; neighbours 1 P at 1.52 Å, 1 Cu at 1.95 Å, 1 Li at 2.08 Å
O ×12; neighbours 1 P at 1.54 Å, 1 Cu at 1.97 Å, 1 Li at 1.98 Å
O ×4; neighbours 1 P at 1.50 Å, 1 Li at 1.83 Å
Volume 535.4 Å³ per formula unit, formation energy -2551 kcal/mol

---

### Y2PtCu
Space group Fm-3m (No. 225), 16 atoms in the conventional cell
Cell: a = 6.909 Å
Y ×8; neighbours 4 Pt at 2.99 Å, 4 Cu at 2.99 Å, 6 Y at 3.45 Å
Cu ×4; neighbours 8 Y at 2.99 Å
Pt ×4; neighbours 8 Y at 2.99 Å
Volume 82.4 Å³ per formula unit, formation energy -67 kcal/mol

---

### NaPd2Hg
Space group Fm-3m (No. 225), 16 atoms in the conventional cell
Cell: a = 6.434 Å
Na ×4; neighbours 8 Pd at 2.79 Å, 6 Hg at 3.22 Å
Hg ×4; neighbours 8 Pd at 2.79 Å, 6 Na at 3.22 Å
Pd ×8; neighbours 4 Na at 2.79 Å, 4 Hg at 2.79 Å, 6 Pd at 3.22 Å
Volume 66.6 Å³ per formula unit, formation energy -21 kcal/mol

---

### EuZnIn3
Space group I4mm (No. 107), 10 atoms in the conventional cell
Cell: a = 4.534 Å, c = 11.924 Å
Eu ×2; neighbours 12 In at 3.45–3.87 Å, 4 Zn at 3.45 Å, 4 Eu at 4.53 Å
Zn ×2; neighbours 5 In at 2.56–2.74 Å, 4 Eu at 3.45 Å
In ×4; neighbours 2 Zn at 2.74 Å, 6 In at 2.93–3.21 Å, 4 Eu at 3.63–3.87 Å
In ×2; neighbours 1 Zn at 2.56 Å, 4 In at 2.93 Å, 4 Eu at 3.45 Å
Volume 122.5 Å³ per formula unit, formation energy -47 kcal/mol

---

### Cd3Pb2Se4I2O12
Space group P2/c (No. 13), 46 atoms in the conventional cell
Cell: a = 11.023 Å, b = 5.377 Å, c = 16.591 Å, β = 118.99 °
Cd ×2; neighbours 8 O at 2.27–2.48 Å
Cd ×4; neighbours 7 O at 2.26–2.62 Å
Pb ×4; neighbours 4 O at 2.39–2.58 Å, 3 I at 3.38–3.46 Å
Se ×4; neighbours 3 O at 1.69–1.72 Å
Se ×4; neighbours 3 O at 1.67–1.74 Å
I ×4; neighbours 3 Pb at 3.38–3.46 Å
O ×4; neighbours 1 Se at 1.69 Å, 2 Cd at 2.27–2.31 Å
O ×4; neighbours 1 Se at 1.72 Å, 2 Cd at 2.26–2.62 Å, 1 Pb at 2.49 Å
O ×4; neighbours 1 Se at 1.70 Å, 1 Cd at 2.29 Å, 1 Pb at 2.58 Å
O ×4; neighbours 1 Se at 1.74 Å, 2 Cd at 2.36–2.48 Å, 1 Pb at 2.39 Å
O ×4; neighbours 1 Se at 1.70 Å, 2 Cd at 2.42–2.62 Å, 1 Pb at 2.55 Å
O ×4; neighbours 1 Se at 1.67 Å, 2 Cd at 2.27–2.47 Å
Volume 430.1 Å³ per formula unit, formation energy -594 kcal/mol

---

### CaIrSi3
Space group I4mm (No. 107), 10 atoms in the conventional cell
Cell: a = 4.168 Å, c = 9.875 Å
Ca ×2; neighbours 12 Si at 3.08–3.30 Å, 5 Ir at 3.28–3.49 Å, 4 Ca at 4.17 Å
Si ×2; neighbours 1 Ir at 2.34 Å, 4 Si at 2.56 Å, 4 Ca at 3.08 Å
Si ×4; neighbours 2 Ir at 2.36 Å, 2 Si at 2.56 Å, 4 Ca at 3.16–3.30 Å
Ir ×2; neighbours 5 Si at 2.34–2.36 Å, 5 Ca at 3.28–3.49 Å
Volume 85.8 Å³ per formula unit, formation energy -65 kcal/mol